Reaction energies between solids at 0 K (computed, machine-learned potential)

2 B2O3 + EuO = EuB4O7   −2.45 ± 0.2 eV
SnSe2 + 2 K2Se = K4SnSe4   −1.77 ± 0.3 eV
2 Li2S + TiS2 = Li4TiS4   0.14 ± 0.2 eV
WO3 + Lu2O3 = Lu2WO6   −1.09 ± 0.15 eV
Au2O3 + 2 Eu2O3 = Eu4Au2O9   −1.42 ± 0.2 eV
Li2O + Rh2O3 = 2 LiRhO2   −1.01 ± 0.13 eV
3 WO3 + Eu2O3 = Eu2W3O12   −1.77 ± 0.3 eV
2 GeS2 + BaS = BaGe2S5   −0.70 ± 0.18 eV
HfF4 + MnF2 = MnHfF6   0.01 ± 0.06 eV
3 CsBr + 2 HoBr3 = Cs3Ho2Br9   −1.80 ± 0.1 eV

---

2 KF + ErF3 ⟶ K2ErF5   −53 ± 6 kJ/mol
2 TiO2 + 3 Rb2O ⟶ Rb6Ti2O7   −615 ± 20 kJ/mol
Ga2O3 + 3 Sm2O3 ⟶ 2 Sm3GaO6   −82 ± 30 kJ/mol

---

KI + 2 SnI2 ⟶ KSn2I5   -1 ± 1.3 kcal/mol
7 Y2O3 + Ho2O3 ⟶ 2 Y7HoO12   -3 ± 15 kcal/mol
2 LiCl + CsCl ⟶ CsLi2Cl3   -1 ± 1 kcal/mol
5 K2Se + Ga2Se3 ⟶ 2 K5GaSe4   -65 ± 14 kcal/mol
5 Fe2O3 + 3 Y2O3 ⟶ 2 Y3Fe5O12   -33 ± 15 kcal/mol
Sb2O3 + 6 SO3 ⟶ Sb2S6O21   -82 ± 15 kcal/mol
MgCl2 + NaCl ⟶ NaMgCl3   0 ± 0.8 kcal/mol
La2S3 + 9 BaS ⟶ Ba9La2S12   26 ± 12 kcal/mol
KF + 2 SnF2 ⟶ KSn2F5   -13 ± 1.3 kcal/mol
BaSe + Sb2Se3 ⟶ BaSb2Se4   -8 ± 5 kcal/mol